# Relaxed crystal structures (computed, machine-learned potential, ±0.7 kcal/mol per atom)

Sr4MgFe4O10
Space group P1 (No. 1), 19 atoms in the conventional cell
Cell: a = 5.558 Å, b = 5.685 Å, c = 8.827 Å, α = 72.78 °, β = 74.02 °, γ = 82.80 °
Sr ×1 at 0.6343 0.1164 0.7533; neighbours 8 O at 2.51–3.17 Å
Sr ×1 at 0.4819 0.9826 0.1677; neighbours 7 O at 2.36–2.73 Å
Sr ×1 at 0.0679 0.5731 0.7732; neighbours 8 O at 2.48–3.06 Å
Sr ×1 at 0.8744 0.3629 0.2058; neighbours 8 O at 2.50–3.09 Å
Mg ×1 at 0.1381 0.6155 0.3474; neighbours 5 O at 2.00–2.13 Å
Fe ×1 at 0.0405 0.9966 0.9668; neighbours 5 O at 1.93–2.03 Å
Fe ×1 at 0.4946 0.5349 0.9783; neighbours 5 O at 1.96–2.23 Å
Fe ×1 at 0.2441 0.0954 0.5066; neighbours 3 O at 1.86–2.01 Å
Fe ×1 at 0.6517 0.7010 0.5076; neighbours 4 O at 1.85–1.96 Å
O ×1 at 0.2229 0.7255 0.0904; neighbours 2 Fe at 1.95 Å, 1 Mg at 2.10 Å, 2 Sr at 2.52–2.78 Å
O ×1 at 0.2607 0.2523 0.9706; neighbours 2 Fe at 2.03–2.22 Å, 4 Sr at 2.45–2.70 Å
O ×1 at 0.7830 0.7655 0.9879; neighbours 2 Fe at 2.00–2.23 Å, 4 Sr at 2.45–2.65 Å
O ×1 at 0.7711 0.2631 0.9721; neighbours 2 Fe at 1.99–2.04 Å, 4 Sr at 2.36–2.63 Å
O ×1 at 0.1471 0.0594 0.7319; neighbours 2 Fe at 1.87–1.93 Å, 4 Sr at 2.76–3.01 Å
O ×1 at 0.8572 0.9052 0.3247; neighbours 1 Fe at 1.86 Å, 1 Mg at 2.13 Å, 2 Sr at 2.50–2.73 Å
O ×1 at 0.6120 0.6880 0.7251; neighbours 2 Fe at 1.85–2.09 Å, 4 Sr at 2.54–3.17 Å
O ×1 at 0.3716 0.3238 0.3072; neighbours 1 Fe at 1.86 Å, 1 Mg at 2.03 Å, 3 Sr at 2.52–3.09 Å
O ×1 at 0.8508 0.4079 0.4897; neighbours 1 Fe at 1.90 Å, 1 Mg at 2.00 Å, 2 Sr at 2.51–2.56 Å
O ×1 at 0.3137 0.7561 0.4722; neighbours 2 Fe at 1.96–2.01 Å, 1 Mg at 2.03 Å, 2 Sr at 2.57–2.59 Å
Volume 255.8 Å³ per formula unit, formation energy -1016 kcal/mol

Sr4MgFe4O11
Space group Pm (No. 6), 20 atoms in the conventional cell
Cell: a = 6.833 Å, b = 5.488 Å, c = 7.013 Å, β = 104.05 °
Sr ×1 at 0.7426 0.0000 0.2484; neighbours 11 O at 2.51–3.17 Å
Sr ×1 at 0.2485 0.0000 0.7406; neighbours 11 O at 2.64–3.37 Å
Sr ×1 at 0.0301 0.5000 0.0327; neighbours 9 O at 2.49–3.18 Å
Sr ×1 at 0.3959 0.5000 0.4005; neighbours 8 O at 2.32–2.88 Å
Mg ×1 at 0.6998 0.5000 0.7378; neighbours 5 O at 1.98–2.09 Å
Fe ×1 at 0.9547 0.5000 0.4689; neighbours 5 O at 1.87–1.99 Å
Fe ×1 at 0.5097 0.5000 0.0111; neighbours 6 O at 1.93–2.10 Å
Fe ×1 at 0.2632 0.0000 0.2668; neighbours 5 O at 1.96–2.00 Å
Fe ×1 at 0.7366 0.0000 0.7399; neighbours 5 O at 1.96–2.03 Å
O ×2 at 0.8992 0.7413 0.6618; neighbours 2 Fe at 1.96–1.99 Å, 1 Mg at 2.06 Å, 3 Sr at 2.72–3.17 Å
O ×2 at 0.0899 0.7536 0.3450; neighbours 2 Fe at 1.96–1.98 Å, 4 Sr at 2.46–3.04 Å
O ×2 at 0.7068 0.2427 0.9377; neighbours 2 Fe at 1.97–2.10 Å, 1 Mg at 1.98 Å, 3 Sr at 2.51–3.37 Å
O ×2 at 0.3379 0.2417 0.0907; neighbours 2 Fe at 1.96–2.00 Å, 4 Sr at 2.49–3.02 Å
O ×1 at 0.4955 0.0000 0.5046; neighbours 2 Fe at 2.00–2.03 Å, 4 Sr at 2.64–2.88 Å
O ×1 at 0.7038 0.5000 0.2872; neighbours 2 Fe at 1.87–2.06 Å, 4 Sr at 2.42–3.18 Å
O ×1 at 0.3917 0.5000 0.7309; neighbours 1 Fe at 1.93 Å, 1 Mg at 2.09 Å, 3 Sr at 2.32–2.92 Å
Volume 255.1 Å³ per formula unit, formation energy -1068 kcal/mol

Sr4MgFe4O11
Space group P1 (No. 1), 20 atoms in the conventional cell
Cell: a = 6.499 Å, b = 6.842 Å, c = 7.537 Å, α = 92.04 °, β = 109.60 °, γ = 100.32 °
Sr ×1 at 0.1856 0.9118 0.7187; neighbours 7 O at 2.50–2.94 Å
Sr ×1 at 0.6574 0.1224 0.1557; neighbours 7 O at 2.41–3.15 Å
Sr ×1 at 0.1155 0.4100 0.0201; neighbours 6 O at 2.46–2.80 Å
Sr ×1 at 0.5641 0.4020 0.5963; neighbours 7 O at 2.41–2.99 Å
Mg ×1 at 0.7451 0.6799 0.3416; neighbours 4 O at 1.89–1.97 Å
Fe ×1 at 0.0420 0.3643 0.5409; neighbours 4 O at 1.82–1.91 Å
Fe ×1 at 0.5496 0.6404 0.9375; neighbours 4 O at 1.83–1.95 Å
Fe ×1 at 0.6975 0.9662 0.6707; neighbours 4 O at 1.82–1.91 Å
Fe ×1 at 0.1983 0.0413 0.2816; neighbours 4 O at 1.82–1.95 Å
O ×1 at 0.9481 0.8998 0.3100; neighbours 1 Fe at 1.82 Å, 1 Mg at 1.89 Å, 2 Sr at 2.63–2.94 Å
O ×1 at 0.7843 0.7420 0.6092; neighbours 1 Fe at 1.82 Å, 1 Mg at 1.97 Å, 2 Sr at 2.48 Å
O ×1 at 0.2545 0.0846 0.0604; neighbours 1 Fe at 1.85 Å, 3 Sr at 2.43–2.66 Å
O ×1 at 0.7141 0.4432 0.9453; neighbours 1 Fe at 1.86 Å, 3 Sr at 2.46–2.80 Å
O ×1 at 0.9388 0.1824 0.6939; neighbours 2 Fe at 1.91 Å, 3 Sr at 2.63–2.99 Å
O ×1 at 0.1686 0.3061 0.3588; neighbours 2 Fe at 1.89–1.95 Å, 3 Sr at 2.54–3.15 Å
O ×1 at 0.6038 0.9097 0.8749; neighbours 2 Fe at 1.86–1.92 Å, 2 Sr at 2.41–2.58 Å
O ×1 at 0.4610 0.6669 0.1424; neighbours 1 Fe at 1.83 Å, 1 Mg at 1.93 Å, 2 Sr at 2.46–3.13 Å
O ×1 at 0.4412 0.0305 0.5037; neighbours 2 Fe at 1.86–1.89 Å, 2 Sr at 2.52–2.73 Å
O ×1 at 0.2658 0.5478 0.7311; neighbours 2 Fe at 1.89–1.95 Å, 3 Sr at 2.63–2.80 Å
O ×1 at 0.7758 0.4106 0.3868; neighbours 1 Fe at 1.82 Å, 1 Mg at 1.92 Å, 2 Sr at 2.41 Å
Volume 309.0 Å³ per formula unit, formation energy -1087 kcal/mol

SrMg14FeO16
Space group P4/mmm (No. 123), 32 atoms in the conventional cell
Cell: a = 8.526 Å, c = 4.329 Å
Sr ×1 at 0.5000 0.5000 0.0000; neighbours 6 O at 2.16–2.31 Å
Mg ×2 at 0.0000 0.5000 0.0000; neighbours 6 O at 1.95–2.16 Å
Mg ×4 at 0.0000 0.2491 0.5000; neighbours 6 O at 2.12–2.16 Å
Mg ×4 at 0.5000 0.2402 0.5000; neighbours 6 O at 2.05–2.22 Å
Mg ×4 at 0.2449 0.2449 0.0000; neighbours 6 O at 2.09–2.18 Å
Fe ×1 at 0.0000 0.0000 0.0000; neighbours 6 O at 2.13–2.16 Å
O ×4 at 0.2493 0.0000 0.0000; neighbours 5 Mg at 2.09–2.16 Å, 1 Fe at 2.13 Å
O ×4 at 0.2286 0.5000 0.0000; neighbours 5 Mg at 1.95–2.18 Å, 1 Sr at 2.31 Å
O ×4 at 0.2495 0.2495 0.5000; neighbours 6 Mg at 2.13–2.17 Å
O ×1 at 0.0000 0.0000 0.5000; neighbours 4 Mg at 2.12 Å, 2 Fe at 2.16 Å
O ×2 at 0.0000 0.5000 0.5000; neighbours 6 Mg at 2.05–2.16 Å
O ×1 at 0.5000 0.5000 0.5000; neighbours 2 Sr at 2.16 Å, 4 Mg at 2.22 Å
Volume 314.7 Å³ per formula unit, formation energy -2151 kcal/mol

SrMg6FeO8
Space group P4/mmm (No. 123), 16 atoms in the conventional cell
Cell: a = 4.430 Å, c = 8.583 Å
Sr ×1 at 0.5000 0.5000 0.0000; neighbours 6 O at 2.21–2.35 Å
Mg ×1 at 0.0000 0.0000 0.5000; neighbours 6 O at 2.13–2.21 Å
Mg ×1 at 0.5000 0.5000 0.5000; neighbours 6 O at 1.95–2.21 Å
Mg ×4 at 0.5000 0.0000 0.7402; neighbours 6 O at 2.06–2.23 Å
Fe ×1 at 0.0000 0.0000 0.0000; neighbours 6 O at 2.17–2.21 Å
O ×2 at 0.0000 0.0000 0.7477; neighbours 5 Mg at 2.13–2.22 Å, 1 Fe at 2.17 Å
O ×2 at 0.5000 0.5000 0.7267; neighbours 5 Mg at 1.95–2.22 Å, 1 Sr at 2.35 Å
O ×2 at 0.5000 0.0000 0.0000; neighbours 2 Sr at 2.21 Å, 2 Fe at 2.21 Å, 2 Mg at 2.23 Å
O ×2 at 0.5000 0.0000 0.5000; neighbours 6 Mg at 2.06–2.21 Å
Volume 168.4 Å³ per formula unit, formation energy -1000 kcal/mol

Sr3MgFe2O6
Space group Cm (No. 8), 24 atoms in the conventional cell
Cell: a = 17.210 Å, b = 3.517 Å, c = 5.675 Å, β = 102.44 °
Sr ×2 at 0.8767 0.0000 0.3925; neighbours 6 O at 2.40–2.68 Å
Sr ×2 at 0.0466 0.0000 0.8675; neighbours 8 O at 2.61–3.25 Å
Sr ×2 at 0.1921 0.0000 0.4500; neighbours 8 O at 2.46–3.18 Å
Mg ×2 at 0.7167 0.0000 0.9570; neighbours 5 O at 2.00–2.17 Å
Fe ×2 at 0.0426 0.5000 0.3524; neighbours 4 O at 1.90–2.12 Å
Fe ×2 at 0.8482 0.5000 0.8485; neighbours 4 O at 1.91–2.06 Å
O ×2 at 0.0034 0.0000 0.2815; neighbours 2 Fe at 1.90 Å, 4 Sr at 2.40–3.25 Å
O ×2 at 0.9358 0.5000 0.6916; neighbours 1 Fe at 1.91 Å, 4 Sr at 2.50–2.63 Å
O ×2 at 0.1353 0.5000 0.1603; neighbours 1 Mg at 2.00 Å, 1 Fe at 2.12 Å, 4 Sr at 2.46–2.66 Å
O ×2 at 0.1253 0.5000 0.6703; neighbours 1 Mg at 2.00 Å, 1 Fe at 2.04 Å, 4 Sr at 2.57–2.61 Å
O ×2 at 0.7949 0.0000 0.7172; neighbours 2 Fe at 2.05 Å, 1 Mg at 2.11 Å, 3 Sr at 2.55–2.71 Å
O ×2 at 0.7820 0.5000 0.1112; neighbours 1 Fe at 2.06 Å, 2 Mg at 2.17 Å, 3 Sr at 2.68–2.72 Å
Volume 167.7 Å³ per formula unit, formation energy -686 kcal/mol